Relaxed crystal structures (calculated, ±0.03 eV/atom)

Cd2Ru2O7
Space group Fd-3m (No. 227), 88 atoms in the conventional cell
Cell: a = 10.075 Å
Cd ×16; neighbours 8 O at 2.18–2.54 Å
Ru ×16; neighbours 6 O at 1.92 Å
O ×48; neighbours 2 Ru at 1.92 Å, 2 Cd at 2.54 Å
O ×8; neighbours 4 Cd at 2.18 Å
Volume 127.8 Å³ per formula unit, formation energy -1.079 eV/atom

CdSO4
Space group Cmcm (No. 63), 24 atoms in the conventional cell
Cell: a = 5.301 Å, b = 8.153 Å, c = 7.129 Å
Cd ×4; neighbours 6 O at 2.23–2.31 Å
S ×4; neighbours 4 O at 1.45–1.49 Å
O ×8; neighbours 1 S at 1.49 Å, 2 Cd at 2.31 Å
O ×8; neighbours 1 S at 1.45 Å, 1 Cd at 2.23 Å
Volume 77.0 Å³ per formula unit, formation energy -1.638 eV/atom

CdS2O7
Space group P2_1/c (No. 14), 40 atoms in the conventional cell
Cell: a = 5.134 Å, b = 12.867 Å, c = 9.534 Å, β = 120.94 °
Cd ×4; neighbours 6 O at 2.24–2.30 Å
S ×4; neighbours 4 O at 1.44–1.61 Å
S ×4; neighbours 4 O at 1.44–1.62 Å
O ×4; neighbours 1 S at 1.44 Å, 1 Cd at 2.24 Å
O ×4; neighbours 1 S at 1.44 Å, 1 Cd at 2.28 Å
O ×4; neighbours 1 S at 1.44 Å, 1 Cd at 2.25 Å
O ×4; neighbours 2 S at 1.61 Å
O ×4; neighbours 1 S at 1.44 Å, 1 Cd at 2.30 Å
O ×4; neighbours 1 S at 1.44 Å, 1 Cd at 2.28 Å
O ×4; neighbours 1 S at 1.44 Å, 1 Cd at 2.24 Å
Volume 135.1 Å³ per formula unit, formation energy -1.514 eV/atom

Cd2SO6
Space group C2/c (No. 15), 36 atoms in the conventional cell
Cell: a = 6.979 Å, b = 6.975 Å, c = 10.035 Å, β = 95.57 °
Cd ×4; neighbours 6 O at 2.15–2.49 Å
Cd ×4; neighbours 6 O at 2.13–2.40 Å
S ×4; neighbours 4 O at 1.47 Å
O ×8; neighbours 1 S at 1.48 Å, 2 Cd at 2.38–2.40 Å
O ×8; neighbours 1 S at 1.47 Å, 2 Cd at 2.38–2.49 Å
O ×8; neighbours 1 O at 1.49 Å, 2 Cd at 2.13–2.15 Å
Volume 121.5 Å³ per formula unit, formation energy -1.264 eV/atom